# Relaxed crystal structures (computed, from a machine-learned potential, ±0.07 eV per atom)

EuRe2O8
Space group P-3m1 (No. 164), 11 atoms in the conventional cell
Cell: a = 6.564 Å, c = 4.900 Å
Eu ×1 at 0.0000 0.0000 0.5000; neighbours 6 O at 2.48 Å
Re ×2 at 0.3333 0.6667 0.8631; neighbours 4 O at 1.71–1.74 Å
O ×6 at 0.1879 0.8121 0.7555; neighbours 1 Re at 1.74 Å, 1 Eu at 2.48 Å
O ×2 at 0.3333 0.6667 0.2125; neighbours 1 Re at 1.71 Å
Volume 182.8 Å³ per formula unit, formation energy -22.14 eV per formula unit

ZnPrCr2O6
Space group Pmn2_1 (No. 31), 20 atoms in the conventional cell
Cell: a = 7.532 Å, b = 5.309 Å, c = 5.206 Å
Pr ×2 at 0.0000 0.2052 0.0084; neighbours 12 O at 2.28–3.26 Å
Zn ×2 at 0.0000 0.7156 0.4936; neighbours 4 O at 2.03–2.24 Å
Cr ×4 at 0.2505 0.7426 0.9990; neighbours 6 O at 1.89–1.99 Å
O ×2 at 0.5000 0.6988 0.0785; neighbours 2 Cr at 1.94 Å, 1 Zn at 2.24 Å, 2 Pr at 2.30–3.01 Å
O ×4 at 0.2017 0.4601 0.2080; neighbours 2 Cr at 1.89 Å, 2 Pr at 2.28–3.26 Å
O ×4 at 0.8060 0.9414 0.3136; neighbours 2 Cr at 1.98 Å, 1 Zn at 2.11 Å, 2 Pr at 2.57–2.64 Å
O ×2 at 0.5000 0.2282 0.3800; neighbours 2 Cr at 1.99 Å, 1 Zn at 2.03 Å, 2 Pr at 2.40–3.08 Å
Volume 104.1 Å³ per formula unit, formation energy -24.72 eV per formula unit

Rb2U3H4P4O19
Space group C2/c (No. 15), 128 atoms in the conventional cell
Cell: a = 16.185 Å, b = 10.204 Å, c = 11.175 Å, β = 98.03 °
Rb ×8 at 0.7644 0.2820 0.1786; neighbours 10 O at 2.89–3.27 Å
U ×4 at 0.0000 0.5270 0.7500; neighbours 7 O at 1.79–2.31 Å
U ×8 at 0.6684 0.5943 0.9934; neighbours 7 O at 1.78–2.50 Å
P ×8 at 0.8549 0.5467 0.9642; neighbours 4 O at 1.51–1.55 Å
P ×8 at 0.9557 0.7870 0.5359; neighbours 1 H at 1.39 Å, 3 O at 1.51–1.54 Å
H ×8 at 0.9427 0.7014 0.4387; neighbours 1 P at 1.39 Å
H ×8 at 0.5202 0.4891 0.7382; neighbours 1 H at 0.74 Å
O ×8 at 0.8837 0.8835 0.5202; neighbours 1 P at 1.52 Å, 1 U at 2.31 Å, 2 Rb at 3.20–3.27 Å
O ×8 at 0.7028 0.5683 0.1509; neighbours 1 U at 1.79 Å, 2 Rb at 2.90–3.09 Å
O ×8 at 0.9249 0.5337 0.0674; neighbours 1 P at 1.51 Å, 1 U at 2.31 Å
O ×8 at 0.8911 0.5399 0.8427; neighbours 1 P at 1.55 Å, 1 U at 2.17 Å, 1 Rb at 3.13 Å
O ×8 at 0.7848 0.4473 0.9656; neighbours 1 P at 1.52 Å, 1 U at 2.46 Å, 2 Rb at 2.89–2.97 Å
O ×8 at 0.0408 0.8482 0.5366; neighbours 1 P at 1.51 Å, 1 U at 2.26 Å
O ×8 at 0.9508 0.7046 0.6503; neighbours 1 P at 1.54 Å, 1 U at 2.22 Å, 1 Rb at 3.08 Å
O ×8 at 0.6422 0.6267 0.8363; neighbours 1 U at 1.78 Å, 1 Rb at 2.98 Å
O ×8 at 0.8091 0.6799 0.9666; neighbours 1 P at 1.55 Å, 2 U at 2.37–2.50 Å, 1 Rb at 3.22 Å
O ×4 at 0.0000 0.3513 0.7500; neighbours 1 U at 1.79 Å
Volume 456.9 Å³ per formula unit, formation energy -79.90 eV per formula unit